Crystal structures (computed, ±0.05 eV/atom)

In4PbBi3
Space group I4/mcm (No. 140), 32 atoms in the conventional cell
Cell: a = 8.449 Å, c = 12.930 Å
In ×16 at 0.1469 0.6469 0.3341
Bi ×4 at 0.5000 0.5000 0.2500
Bi ×8 at 0.3488 0.8488 0.5000
Pb ×4 at 0.0000 0.0000 0.0000
Volume 230.8 Å³ per formula unit, formation energy 0.004 eV/atom

Tb3Rh4Ge13
Space group Pm-3n (No. 223), 40 atoms in the conventional cell
Cell: a = 8.903 Å
Tb ×6 at 0.5000 0.0000 0.2500
Ge ×2 at 0.0000 0.0000 0.0000
Ge ×24 at 0.3090 0.8530 0.0000
Rh ×8 at 0.2500 0.7500 0.2500
Volume 352.8 Å³ per formula unit, formation energy -0.587 eV/atom
Same arrangement of atoms: Er3Ir4Si13, Gd3Co4Ge13, Tm3Ir4Ge13, Lu3Os4Ge13

Ca5Si2CO11
Space group P2_1/c (No. 14), 76 atoms in the conventional cell
Cell: a = 14.113 Å, b = 6.674 Å, c = 10.420 Å, β = 101.33 °
Ca ×4 at 0.3305 0.5085 0.5456
Ca ×4 at 0.3263 0.5081 0.1331
Ca ×4 at 0.0446 0.5610 0.2602
Ca ×4 at 0.8887 0.7421 0.4677
Ca ×4 at 0.4264 0.1596 0.3593
Si ×4 at 0.8957 0.2496 0.4735
Si ×4 at 0.4435 0.7232 0.3667
C ×4 at 0.2195 0.3006 0.8113
O ×4 at 0.1652 0.5687 0.1096
O ×4 at 0.7299 0.6886 0.0709
O ×4 at 0.2639 0.1974 0.2139
O ×4 at 0.0305 0.8387 0.3990
O ×4 at 0.1698 0.5767 0.4766
O ×4 at 0.3893 0.8338 0.2349
O ×4 at 0.0336 0.6524 0.6161
O ×4 at 0.1287 0.2180 0.2920
O ×4 at 0.5596 0.7583 0.8739
O ×4 at 0.4032 0.0045 0.8608
O ×4 at 0.4181 0.6633 0.9948
Volume 240.6 Å³ per formula unit, formation energy -3.207 eV/atom

Li3V2O4F2
Space group P1 (No. 1), 33 atoms in the conventional cell
Cell: a = 5.848 Å, b = 7.603 Å, c = 7.673 Å, α = 105.41 °, β = 100.32 °, γ = 100.25 °
Li ×1 at 0.8433 0.0054 0.3643
Li ×1 at 0.9811 0.3011 0.6414
Li ×1 at 0.6985 0.3610 0.3658
Li ×1 at 0.8258 0.6686 0.6414
Li ×1 at 0.5312 0.6926 0.3740
Li ×1 at 0.3558 0.0042 0.3628
Li ×1 at 0.4779 0.3145 0.6361
Li ×1 at 0.2813 0.6250 0.5807
Li ×1 at 0.1484 0.9534 0.6181
V ×1 at 0.0034 0.0088 0.9946
V ×1 at 0.8354 0.3490 0.0119
V ×1 at 0.5116 0.9919 0.9731
V ×1 at 0.6662 0.6683 0.0143
V ×1 at 0.3311 0.3340 0.0185
V ×1 at 0.1678 0.6722 0.0052
O ×1 at 0.9870 0.8344 0.1400
O ×1 at 0.8155 0.1614 0.1368
O ×1 at 0.8356 0.5066 0.8612
O ×1 at 0.6510 0.4895 0.1623
O ×1 at 0.6673 0.8421 0.8493
O ×1 at 0.5120 0.1894 0.8603
O ×1 at 0.4952 0.8369 0.1478
O ×1 at 0.3397 0.1578 0.1388
O ×1 at 0.3488 0.5063 0.8668
O ×1 at 0.1570 0.4941 0.1485
O ×1 at 0.0156 0.1945 0.8622
O ×1 at 0.1786 0.8491 0.8475
F ×1 at 0.9842 0.4925 0.5348
F ×1 at 0.8347 0.8341 0.5002
F ×1 at 0.6625 0.1744 0.4857
F ×1 at 0.5196 0.5108 0.5142
F ×1 at 0.3343 0.8246 0.4900
F ×1 at 0.1668 0.1488 0.5105
Volume 104.8 Å³ per formula unit, formation energy -2.708 eV/atom

Dy3ReB7
Space group Cmcm (No. 63), 44 atoms in the conventional cell
Cell: a = 3.504 Å, b = 15.716 Å, c = 9.304 Å
Dy ×8 at 0.5000 0.1056 0.9398
Dy ×4 at 0.0000 0.2569 0.7500
Re ×4 at 0.0000 0.4469 0.7500
B ×8 at 0.5000 0.2730 0.9665
B ×8 at 0.5000 0.3680 0.6504
B ×8 at 0.5000 0.4798 0.5948
B ×4 at 0.0000 0.0439 0.7500
Volume 128.1 Å³ per formula unit, formation energy -0.672 eV/atom

NdRh2Ge2
Space group I4/mmm (No. 139), 10 atoms in the conventional cell
Cell: a = 4.124 Å, c = 10.348 Å
Nd ×2 at 0.0000 0.0000 0.0000
Ge ×4 at 0.5000 0.5000 0.1240
Rh ×4 at 0.0000 0.5000 0.2500
Volume 88.0 Å³ per formula unit, formation energy -0.984 eV/atom
Same arrangement of atoms: GdIr2Si2, TbCo2Ge2, NdRh2Si2, CePd2Si2

* * *

Crystal structure (±0.7 kcal/mol per atom)

### LiN4I
Space group P1 (No. 1), 24 atoms in the conventional cell
Cell: a = 5.075 Å, b = 5.965 Å, c = 13.698 Å, α = 89.98 °, β = 87.18 °, γ = 83.34 °
Li ×1; neighbours 4 N at 1.98–2.08 Å
Li ×1; neighbours 4 N at 1.99–2.08 Å
Li ×1; neighbours 5 N at 2.06–2.27 Å
Li ×1; neighbours 5 N at 2.12–2.19 Å
I ×1; neighbours 2 N at 1.98–2.03 Å
I ×1; neighbours 1 N at 2.02 Å, 1 I at 3.30 Å
I ×1; neighbours 2 N at 1.98–2.04 Å
I ×1; neighbours 2 N at 1.84–2.02 Å, 1 I at 3.30 Å
N ×1; neighbours 2 N at 1.17–1.18 Å
N ×1; neighbours 2 N at 1.17 Å
N ×1; neighbours 2 N at 1.17 Å
N ×1; neighbours 2 N at 1.17 Å
N ×1; neighbours 2 I at 1.98–2.04 Å, 1 Li at 2.06 Å
N ×1; neighbours 2 I at 2.02 Å, 1 Li at 2.08 Å
N ×1; neighbours 2 I at 1.98–2.03 Å, 1 Li at 2.12 Å
N ×1; neighbours 1 I at 1.84 Å, 1 Li at 2.06 Å
N ×1; neighbours 1 N at 1.17 Å, 1 Li at 2.00 Å
N ×1; neighbours 1 N at 1.18 Å, 2 Li at 1.98–2.08 Å
N ×1; neighbours 1 N at 1.18 Å, 2 Li at 2.08–2.14 Å
N ×1; neighbours 1 N at 1.17 Å, 2 Li at 2.11–2.14 Å
N ×1; neighbours 1 N at 1.17 Å, 2 Li at 2.13–2.27 Å
N ×1; neighbours 1 N at 1.18 Å, 2 Li at 2.17 Å
N ×1; neighbours 1 N at 1.18 Å, 2 Li at 2.00–2.07 Å
N ×1; neighbours 1 N at 1.17 Å, 1 Li at 1.99 Å
Volume 102.8 Å³ per formula unit, formation energy 83 kcal/mol